# Bond lengths by coordination number (computed)

Np(VI)–O: neighbours 6; average length, median 2.03 Å; average length, middle 80% 2.02–2.10 Å; crystals 4; example Li4NpO5.